Crystal structures (calculated, from a machine-learned potential, ±0.03 eV per atom)

### Ni13Y4Si2Sb2O28
Space group P-1 (No. 2), 49 atoms in the conventional cell
Cell: a = 5.306 Å, b = 8.692 Å, c = 13.115 Å, α = 88.36 °, β = 79.23 °, γ = 80.45 °
Y ×2 at 0.0517 0.6571 0.4111
Y ×2 at 0.5314 0.3467 0.4083
Si ×2 at 0.2301 0.3117 0.0026
Ni ×2 at 0.9227 0.6370 0.7457
Ni ×2 at 0.6570 0.3517 0.1175
Ni ×2 at 0.3501 0.3615 0.7511
Ni ×2 at 0.3296 0.0000 0.3442
Ni ×2 at 0.2108 0.6459 0.1256
Ni ×1 at 0.0000 0.0000 0.0000
Ni ×2 at 0.4389 0.9986 0.1205
Sb ×2 at 0.8777 0.0005 0.2432
O ×2 at 0.6903 0.4074 0.2551
O ×2 at 0.1029 0.3774 0.4192
O ×2 at 0.9268 0.3533 0.9996
O ×2 at 0.3089 0.1218 0.0010
O ×2 at 0.9645 0.1066 0.6408
O ×2 at 0.1308 0.8816 0.1306
O ×2 at 0.2808 0.3847 0.1099
O ×2 at 0.0248 0.5965 0.2592
O ×2 at 0.3900 0.8921 0.6418
O ×2 at 0.7365 0.1169 0.1282
O ×2 at 0.5984 0.6158 0.0985
O ×2 at 0.1516 0.1313 0.2444
O ×2 at 0.3999 0.1299 0.7568
O ×2 at 0.5295 0.3764 0.5789
Volume 586.1 Å³ per formula unit, formation energy -97.15 eV per formula unit

### NiSeO3
Space group C2/c (No. 15), 160 atoms in the conventional cell
Cell: a = 15.386 Å, b = 9.760 Å, c = 14.638 Å, β = 110.49 °
Ni ×8 at 0.4307 0.6156 0.4656
Ni ×8 at 0.7330 0.8564 0.4165
Ni ×8 at 0.7756 0.9079 0.7587
Ni ×8 at 0.7598 0.8640 0.0896
Se ×8 at 0.4152 0.3838 0.6362
Se ×8 at 0.6134 0.6822 0.6487
Se ×8 at 0.3774 0.8667 0.6033
Se ×8 at 0.5943 0.8821 0.1809
O ×8 at 0.7094 0.2260 0.1537
O ×8 at 0.3868 0.8978 0.1999
O ×8 at 0.1626 0.0304 0.6191
O ×8 at 0.6879 0.9850 0.9761
O ×8 at 0.6909 0.1852 0.3334
O ×8 at 0.3318 0.3037 0.5451
O ×8 at 0.6572 0.7333 0.9816
O ×8 at 0.1469 0.9997 0.8246
O ×8 at 0.3039 0.0586 0.8232
O ×8 at 0.0299 0.0133 0.4206
O ×8 at 0.6119 0.2881 0.6664
O ×8 at 0.4653 0.2601 0.4544
Volume 64.3 Å³ per formula unit, formation energy -5.56 eV per formula unit

### Ni3Se2O8
Space group P3m1 (No. 156), 52 atoms in the conventional cell
Cell: a = 12.626 Å, c = 4.805 Å
Ni ×6 at 0.6388 0.5663 0.9617
Ni ×6 at 0.3608 0.4333 0.4615
Se ×3 at 0.1481 0.8519 0.0090
Se ×3 at 0.8506 0.1494 0.5097
Se ×1 at 0.6667 0.3333 0.9067
Se ×1 at 0.3333 0.6667 0.4048
O ×3 at 0.2039 0.7961 0.2567
O ×3 at 0.7947 0.2053 0.7567
O ×6 at 0.9359 0.6641 0.3025
O ×6 at 0.0631 0.3340 0.8026
O ×3 at 0.4003 0.5997 0.5854
O ×3 at 0.5997 0.4003 0.0876
O ×3 at 0.4789 0.5211 0.1527
O ×3 at 0.5211 0.4789 0.6544
O ×1 at 0.0000 0.0000 0.4542
O ×1 at 0.0000 0.0000 0.7055
Volume 165.9 Å³ per formula unit, formation energy -12.53 eV per formula unit

### NiSeO4
Space group Cmcm (No. 63), 24 atoms in the conventional cell
Cell: a = 5.379 Å, b = 8.072 Å, c = 6.326 Å
Ni ×4 at 0.0000 0.0000 0.5000
Se ×4 at 0.5000 0.1472 0.2500
O ×8 at 0.2520 0.0240 0.2500
O ×8 at 0.5000 0.2528 0.4670
Volume 68.7 Å³ per formula unit, formation energy -6.06 eV per formula unit